Crystal structures (computed, machine-learned potential, ±5 kJ/mol per atom)

### TmGa2
Space group Imma (No. 74), 12 atoms in the conventional cell
Cell: a = 4.190 Å, b = 6.831 Å, c = 8.039 Å
Tm ×4 at 0.0000 0.7500 0.0577; neighbours 12 Ga at 3.04–3.47 Å, 6 Tm at 3.54–4.19 Å
Ga ×8 at 0.5000 0.4502 0.1606; neighbours 4 Ga at 2.54–2.73 Å, 6 Tm at 3.04–3.47 Å
Volume 57.5 Å³ per formula unit, formation energy -203 kJ/mol

---

### Tm3Ga2
Space group I4/mcm (No. 140), 80 atoms in the conventional cell
Cell: a = 11.338 Å, c = 14.648 Å
Tm ×8 at 0.0000 0.5000 0.1467; neighbours 6 Ga at 2.87–3.61 Å, 12 Tm at 3.03–4.69 Å
Tm ×8 at 0.1697 0.6697 0.5000; neighbours 5 Ga at 2.94–3.39 Å, 10 Tm at 3.47–3.64 Å
Tm ×32 at 0.5667 0.7032 0.8636; neighbours 6 Ga at 2.90–3.22 Å, 10 Tm at 3.43–4.69 Å
Ga ×4 at 0.0000 0.0000 0.2500; neighbours 8 Tm at 2.94 Å
Ga ×4 at 0.5000 0.5000 0.0000; neighbours 8 Tm at 3.14 Å
Ga ×8 at 0.1186 0.6186 0.0000; neighbours 9 Tm at 2.87–3.39 Å
Ga ×16 at 0.6768 0.1768 0.2009; neighbours 1 Ga at 2.75 Å, 9 Tm at 2.94–3.61 Å
Volume 117.7 Å³ per formula unit, formation energy -299 kJ/mol
Same arrangement of atoms: Tb3Ga2, Er3Ga2, Dy3Ga2, Ho3Ga2

---

### TmGa3
Space group P6_3/mmc (No. 194), 8 atoms in the conventional cell
Cell: a = 6.107 Å, c = 4.528 Å
Tm ×2 at 0.6667 0.3333 0.2500; neighbours 12 Ga at 2.97–3.06 Å, 8 Tm at 4.19–4.53 Å
Ga ×6 at 0.3020 0.1510 0.7500; neighbours 6 Ga at 2.77 Å, 4 Tm at 2.97–3.06 Å
Volume 73.1 Å³ per formula unit, formation energy -226 kJ/mol
Same arrangement of atoms: UZn3, RbSn3

---

### TmGa3
Space group Pm-3m (No. 221), 4 atoms in the conventional cell
Cell: a = 4.176 Å
Tm ×1 at 0.0000 0.0000 0.0000; neighbours 12 Ga at 2.95 Å, 6 Tm at 4.18 Å
Ga ×3 at 0.0000 0.5000 0.5000; neighbours 8 Ga at 2.95 Å, 4 Tm at 2.95 Å
Volume 72.8 Å³ per formula unit, formation energy -232 kJ/mol
Same arrangement of atoms: PuPt3, USn3, PmRh3, TmAl3

---

### TmZnGa
Space group P6_3mc (No. 186), 6 atoms in the conventional cell
Cell: a = 4.353 Å, c = 6.990 Å
Tm ×2 at 0.0000 0.0000 0.0013; neighbours 6 Zn at 2.92–3.21 Å, 6 Ga at 2.94–3.20 Å, 8 Tm at 3.49–4.35 Å
Zn ×2 at 0.6667 0.3333 0.2145; neighbours 4 Ga at 2.56–3.01 Å, 6 Tm at 2.92–3.21 Å
Ga ×2 at 0.6667 0.3333 0.7841; neighbours 4 Zn at 2.56–3.01 Å, 6 Tm at 2.94–3.20 Å
Volume 57.3 Å³ per formula unit, formation energy -186 kJ/mol
Same arrangement of atoms: LaAgPb, HoCuGe, GdCuSn, LuAuGe

---

### Tm2ZnGa
Space group Fm-3m (No. 225), 16 atoms in the conventional cell
Cell: a = 6.969 Å
Tm ×8 at 0.7500 0.7500 0.2500; neighbours 4 Zn at 3.02 Å, 4 Ga at 3.02 Å, 6 Tm at 3.48 Å
Zn ×4 at 0.0000 0.5000 0.5000; neighbours 8 Tm at 3.02 Å
Ga ×4 at 0.5000 0.5000 0.5000; neighbours 8 Tm at 3.02 Å
Volume 84.6 Å³ per formula unit, formation energy -209 kJ/mol
Same arrangement of atoms: Pm2PtAu, Eu2HgSn, LiY2Rh, Sc2ZnGa

* * *

Crystal structures (±1.5 kcal/mol per atom)

UGa2
Space group P6/mmm (No. 191), 3 atoms in the conventional cell
Cell: a = 4.215 Å, c = 3.984 Å
U ×1 at 0.0000 0.0000 0.0000; neighbours 12 Ga at 3.14 Å, 8 U at 3.98–4.22 Å
Ga ×2 at 0.6667 0.3333 0.5000; neighbours 3 Ga at 2.43 Å, 6 U at 3.14 Å
Volume 61.3 Å³ per formula unit, formation energy -27 kcal/mol
Same arrangement of atoms: ScSi2, FeB2, DySi2, DyGa2

---

UGa3
Space group Pm-3m (No. 221), 4 atoms in the conventional cell
Cell: a = 4.231 Å
U ×1 at 0.0000 0.0000 0.0000; neighbours 12 Ga at 2.99 Å, 6 U at 4.23 Å
Ga ×3 at 0.0000 0.5000 0.5000; neighbours 8 Ga at 2.99 Å, 4 U at 2.99 Å
Volume 75.7 Å³ per formula unit, formation energy -40 kcal/mol
Same arrangement of atoms: CeY3, PuAl3, DySn3, PuPt3